# Crystal structure (computed, from a machine-learned potential, ±0.03 eV/atom)

### CaFeO2
Space group P-1 (No. 2), 16 atoms in the conventional cell
Cell: a = 3.205 Å, b = 7.886 Å, c = 8.627 Å, α = 83.15 °, β = 89.62 °, γ = 89.86 °
Ca ×2 at 0.2362 0.2025 0.9602; neighbours 6 O at 2.22–2.48 Å
Ca ×2 at 0.2433 0.4171 0.2686; neighbours 6 O at 2.36–2.45 Å
Fe ×2 at 0.3002 0.9182 0.7271; neighbours 4 O at 1.89–2.20 Å
Fe ×2 at 0.6985 0.2250 0.6343; neighbours 4 O at 1.86–2.21 Å
O ×2 at 0.2456 0.9638 0.1737; neighbours 3 Fe at 1.98–2.20 Å, 3 Ca at 2.41–2.48 Å
O ×2 at 0.2355 0.7604 0.5808; neighbours 2 Fe at 1.86–1.89 Å, 2 Ca at 2.36–2.45 Å
O ×2 at 0.2625 0.6980 0.8954; neighbours 1 Fe at 2.13 Å, 4 Ca at 2.22–2.41 Å
O ×2 at 0.2513 0.3562 0.7135; neighbours 2 Fe at 1.93–2.21 Å, 3 Ca at 2.32–2.43 Å
Volume 54.1 Å³ per formula unit, formation energy -2.221 eV/atom